Mixtures of solids and their lowest-energy products at 0 K (calculated, from a machine-learned potential)

Bi2S3 + PbS: no products of lower energy found
CaF2 + FeF3: no products of lower energy found
EuI2 + Dy: no products of lower energy found
In2O3 + 2 Pr ⟶ 2 In + Pr2O3   -9.01 ± 0.14 eV
Dy2Se3 + Ho ⟶ 2 DySe + HoSe   -1.40 ± 0.2 eV
ZrI4 + 2 CsI ⟶ Cs2ZrI6   -0.71 ± 0.07 eV
HgCl2 + TbCl3: no products of lower energy found
MoO3 + PuO2: no products of lower energy found
BaBr2 + NiBr2: no products of lower energy found
3 SiBr4 + 4 Lu ⟶ 3 Si + 4 LuBr3   -17.85 ± 0.4 eV

Numbers of S neighbours of Bi, 426 sites with S alone

neighbours: 4, 5, 6, 7, 8, other
share: 5%, 16%, 54%, 16%, 6%, 3%

Reactions of solids, 0 K

Bi2S3 + 2 In2S3 ⟶ In4Bi2S9   −8 ± 30 kJ/mol
3 MgO + 2 H2O ⟶ Mg3H4O5   −33 ± 40 kJ/mol
Bi2O3 + 3 Na2O ⟶ 2 Na3BiO3   −326 ± 20 kJ/mol

Crystal structures of Bi14SO24 (±6 kcal/mol)

a) Cm, 641.6 Å³ per formula unit, energy above the lowest 0.5 kcal/mol; a = 12.204 Å, b = 17.222 Å, c = 8.623 Å, β = 134.9 °
   Bi: 5 to 8 O at 2.08–2.86 Å
   S: 4 O at 1.47–1.49 Å
   O: 0 to 4 Bi at 2.08–2.86 Å, 0 to 1 S at 1.47–1.49 Å

b) P1, 640.0 Å³ per formula unit, energy above the lowest 0.0 kcal/mol; a = 8.640 Å, b = 8.641 Å, c = 10.491 Å, α = 65.9 °, β = 65.8 °, γ = 89.6 °
   Bi: 5 to 8 O at 2.07–2.90 Å
   S: 4 O at 1.48 Å
   O: 0 to 4 Bi at 2.07–2.90 Å, 0 to 1 S at 1.48 Å